## Relaxed crystal structure (calculated, machine-learned potential, ±5 kJ/mol per atom)

### K3Tb
Space group Fm-3m (No. 225), 16 atoms in the conventional cell
Cell: a = 9.643 Å
K ×8 at 0.7500 0.7500 0.2500; neighbours 10 K at 4.18–4.82 Å, 4 Tb at 4.18 Å
K ×4 at 0.0000 0.5000 0.0000; neighbours 8 K at 4.18 Å, 6 Tb at 4.82 Å
Tb ×4 at 0.5000 0.5000 0.0000; neighbours 14 K at 4.18–4.82 Å
Volume 224.1 Å³ per formula unit, formation energy 223 kJ/mol
Same arrangement of atoms: MgTa3, Li3Pt, U3Cd, Fe3Si